Mixtures of solids and their lowest-energy products at 0 K (calculated, from a machine-learned potential)

Tm2S3 + Pb: no products of lower energy found
SnF2 + 2 Na -> Sn + 2 NaF   -112 ± 2 kcal/mol
PdO + Re2O7: no products of lower energy found
BaF2 + XeF4: no products of lower energy found
TcI4 + SiI4: no products of lower energy found
La2Se3 + PdSe: no products of lower energy found